# Crystal structures (calculated, from a machine-learned potential, ±0.7 kcal/mol per atom)

### Li4Cu3Ti2V3O16
Space group P1 (No. 1), 28 atoms in the conventional cell
Cell: a = 5.785 Å, b = 5.924 Å, c = 9.711 Å, α = 85.54 °, β = 89.62 °, γ = 61.11 °
Li ×1 at 0.7096 0.6055 0.0755; neighbours 4 O at 1.92–2.08 Å
Li ×1 at 0.9925 0.0174 0.0128; neighbours 4 O at 1.88–1.99 Å
Li ×1 at 0.0299 0.0025 0.5207; neighbours 4 O at 1.83–2.20 Å
Li ×1 at 0.3196 0.3197 0.5880; neighbours 4 O at 1.92–2.09 Å
Ti ×1 at 0.6729 0.7229 0.5294; neighbours 6 O at 1.82–2.30 Å
Ti ×1 at 0.3044 0.3603 0.9979; neighbours 6 O at 1.78–2.47 Å
V ×1 at 0.2486 0.0843 0.2622; neighbours 5 O at 1.66–2.04 Å
V ×1 at 0.7753 0.3526 0.7728; neighbours 6 O at 1.69–2.32 Å
V ×1 at 0.6643 0.2340 0.3049; neighbours 6 O at 1.68–2.72 Å
Cu ×1 at 0.3325 0.8619 0.8006; neighbours 5 O at 1.92–2.17 Å
Cu ×1 at 0.8461 0.8243 0.7893; neighbours 6 O at 1.91–2.39 Å
Cu ×1 at 0.0251 0.6551 0.2873; neighbours 4 O at 1.90–2.18 Å
O ×1 at 0.3405 0.8706 0.4152; neighbours 1 V at 1.78 Å, 1 Li at 1.91 Å, 1 Ti at 1.99 Å
O ×1 at 0.5270 0.9622 0.6553; neighbours 1 Ti at 1.82 Å, 1 Li at 1.92 Å, 2 Cu at 2.03–2.04 Å
O ×1 at 0.6840 0.6391 0.8770; neighbours 1 V at 1.89 Å, 2 Cu at 1.91 Å, 1 Li at 1.92 Å
O ×1 at 0.9913 0.0340 0.7068; neighbours 1 Li at 1.83 Å, 1 V at 1.85 Å, 2 Cu at 1.92 Å
O ×1 at 0.0033 0.0117 0.2068; neighbours 2 V at 1.77–2.04 Å, 1 Li at 1.88 Å, 1 Cu at 2.14 Å
O ×1 at 0.8232 0.8870 0.4206; neighbours 1 Ti at 1.86 Å, 1 Cu at 1.91 Å, 1 Li at 1.94 Å, 1 V at 2.04 Å
O ×1 at 0.5234 0.4888 0.6533; neighbours 1 V at 1.69 Å, 1 Li at 2.01 Å, 1 Ti at 2.24 Å
O ×1 at 0.9583 0.4900 0.6431; neighbours 1 Ti at 1.85 Å, 1 Li at 1.92 Å, 1 V at 2.01 Å, 1 Cu at 2.35 Å
O ×1 at 0.1537 0.6916 0.9212; neighbours 1 Ti at 1.82 Å, 1 Li at 1.98 Å, 2 Cu at 1.99–2.07 Å
O ×1 at 0.7897 0.3755 0.4004; neighbours 1 V at 1.68 Å, 1 Li at 2.20 Å, 1 Ti at 2.30 Å
O ×1 at 0.0752 0.4179 0.1546; neighbours 1 Cu at 1.90 Å, 1 V at 1.94 Å, 1 Ti at 1.95 Å, 1 Li at 1.98 Å
O ×1 at 0.5425 0.4124 0.1495; neighbours 1 V at 1.71 Å, 1 Li at 1.92 Å, 1 Ti at 2.16 Å
O ×1 at 0.3590 0.2945 0.3747; neighbours 2 V at 1.77–2.04 Å, 1 Li at 2.09 Å, 1 Cu at 2.18 Å
O ×1 at 0.1537 0.2086 0.9106; neighbours 1 Ti at 1.78 Å, 1 Li at 1.99 Å, 1 Cu at 2.17 Å, 1 V at 2.32 Å
O ×1 at 0.5010 0.9617 0.1573; neighbours 2 V at 1.66–2.72 Å, 1 Li at 2.08 Å, 1 Ti at 2.47 Å
O ×1 at 0.6532 0.2140 0.9040; neighbours 1 V at 1.78 Å, 1 Li at 1.99 Å, 1 Ti at 2.02 Å, 1 Cu at 2.39 Å
Volume 290.3 Å³ per formula unit, formation energy -1430 kcal/mol

### Li4Cu3Ti3V2O16
Space group Cm (No. 8), 56 atoms in the conventional cell
Cell: a = 10.073 Å, b = 5.843 Å, c = 9.572 Å, β = 90.74 °
Li ×2 at 0.3169 0.0000 0.0890; neighbours 4 O at 1.92–1.96 Å
Li ×2 at 0.0058 0.0000 0.0165; neighbours 4 O at 1.83–2.02 Å
Li ×2 at 0.0020 0.0000 0.5079; neighbours 4 O at 1.79–2.00 Å
Li ×2 at 0.6669 0.0000 0.5937; neighbours 4 O at 1.94 Å
Ti ×4 at 0.4061 0.7490 0.7777; neighbours 6 O at 1.79–2.21 Å
Ti ×2 at 0.8180 0.0000 0.2658; neighbours 6 O at 1.83–2.27 Å
V ×2 at 0.3424 0.0000 0.5004; neighbours 6 O at 1.67–2.13 Å
V ×2 at 0.6335 0.0000 0.0148; neighbours 6 O at 1.67–2.41 Å
Cu ×2 at 0.1723 0.0000 0.7893; neighbours 6 O at 1.88–2.16 Å
Cu ×4 at 0.5831 0.7548 0.2959; neighbours 6 O at 1.90–2.28 Å
O ×4 at 0.4136 0.7609 0.4119; neighbours 1 V at 1.79 Å, 1 Li at 1.98 Å, 1 Cu at 2.05 Å, 1 Ti at 2.27 Å
O ×2 at 0.4856 0.0000 0.6641; neighbours 1 Li at 1.95 Å, 2 Ti at 2.00 Å, 1 V at 2.12 Å
O ×2 at 0.3380 0.0000 0.8902; neighbours 1 Li at 1.92 Å, 1 Cu at 1.92 Å, 2 Ti at 1.95 Å
O ×2 at 0.0071 0.0000 0.6947; neighbours 1 Li at 1.79 Å, 1 Cu at 1.88 Å, 2 Ti at 1.95 Å
O ×2 at 0.9994 0.0000 0.2079; neighbours 1 Li at 1.83 Å, 2 Cu at 1.90 Å, 1 Ti at 1.92 Å
O ×4 at 0.2727 0.7646 0.6526; neighbours 1 Ti at 1.79 Å, 1 Li at 1.96 Å, 1 V at 2.13 Å, 1 Cu at 2.16 Å
O ×2 at 0.8432 0.0000 0.8966; neighbours 2 Ti at 1.96 Å, 1 Li at 1.99 Å, 1 V at 2.41 Å
O ×2 at 0.1872 0.0000 0.4356; neighbours 1 V at 1.67 Å, 1 Li at 2.00 Å, 2 Cu at 2.25 Å
O ×4 at 0.7406 0.7815 0.1540; neighbours 1 Ti at 1.83 Å, 1 Li at 1.92 Å, 1 Cu at 2.11 Å, 1 V at 2.13 Å
O ×2 at 0.6705 0.0000 0.3906; neighbours 2 Cu at 1.90 Å, 1 Ti at 1.92 Å, 1 Li at 1.94 Å
O ×4 at 0.5857 0.7656 0.9118; neighbours 1 V at 1.75 Å, 1 Li at 2.02 Å, 1 Cu at 2.14 Å, 1 Ti at 2.21 Å
O ×2 at 0.5086 0.0000 0.1275; neighbours 1 V at 1.67 Å, 1 Li at 1.96 Å, 2 Cu at 2.28 Å
Volume 281.7 Å³ per formula unit, formation energy -1491 kcal/mol

### LiCu2VO6
Space group Pnma (No. 62), 40 atoms in the conventional cell
Cell: a = 10.251 Å, b = 5.530 Å, c = 7.836 Å
Li ×4 at 0.9865 0.2500 0.5634; neighbours 4 O at 1.88–2.04 Å
V ×4 at 0.0068 0.7500 0.7973; neighbours 5 O at 1.64–2.08 Å
Cu ×8 at 0.2338 0.9997 0.0569; neighbours 4 O at 1.80–1.85 Å
O ×4 at 0.3341 0.7500 0.1246; neighbours 2 Cu at 1.80 Å, 1 Li at 1.90 Å
O ×4 at 0.1197 0.2500 0.0093; neighbours 2 Cu at 1.85 Å, 1 V at 1.99 Å
O ×4 at 0.3440 0.2500 0.1180; neighbours 2 Cu at 1.85 Å, 1 Li at 2.04 Å, 1 V at 2.08 Å
O ×8 at 0.9431 0.5137 0.7030; neighbours 1 V at 1.64 Å, 1 Li at 1.88 Å
O ×4 at 0.1361 0.7500 0.9703; neighbours 2 Cu at 1.84 Å, 1 V at 1.90 Å
Volume 111.0 Å³ per formula unit, formation energy -325 kcal/mol

### Li2CuV3O8
Space group P4_3 (No. 78), 56 atoms in the conventional cell
Cell: a = 8.483 Å, c = 7.848 Å
Li ×4 at 0.7536 0.5005 0.9997; neighbours 4 O at 1.97–2.01 Å
Li ×4 at 0.0099 0.7500 0.2504; neighbours 4 O at 1.92–1.96 Å
V ×4 at 0.8774 0.6349 0.6157; neighbours 6 O at 1.78–2.05 Å
V ×4 at 0.8719 0.8760 0.8872; neighbours 6 O at 1.73–2.07 Å
V ×4 at 0.3606 0.6155 0.1176; neighbours 6 O at 1.77–2.10 Å
Cu ×4 at 0.8839 0.3832 0.3744; neighbours 6 O at 1.96–2.30 Å
O ×4 at 0.8502 0.6440 0.3907; neighbours 2 V at 1.78–2.00 Å, 1 Li at 1.96 Å, 1 Cu at 2.23 Å
O ×4 at 0.8640 0.4027 0.6239; neighbours 2 V at 1.91–1.97 Å, 1 Li at 1.95 Å, 1 Cu at 1.97 Å
O ×4 at 0.8660 0.1089 0.8882; neighbours 1 Li at 1.93 Å, 3 V at 1.96 Å
O ×4 at 0.8799 0.6475 0.8614; neighbours 2 V at 1.93–1.95 Å, 1 Li at 1.97 Å, 1 Cu at 2.02 Å
O ×4 at 0.8873 0.8866 0.1068; neighbours 2 V at 1.73–2.07 Å, 1 Li at 1.92 Å, 1 Cu at 2.30 Å
O ×4 at 0.8935 0.3570 0.1267; neighbours 2 V at 1.95 Å, 1 Cu at 1.96 Å, 1 Li at 1.97 Å
O ×4 at 0.3633 0.3858 0.1149; neighbours 3 V at 1.95–2.05 Å, 1 Li at 1.97 Å
O ×4 at 0.3692 0.6069 0.8925; neighbours 2 V at 1.77–2.10 Å, 1 Li at 2.01 Å, 1 Cu at 2.15 Å
Volume 141.2 Å³ per formula unit, formation energy -720 kcal/mol

### Li2CuV3O8
Space group Cc (No. 9), 56 atoms in the conventional cell
Cell: a = 5.775 Å, b = 9.966 Å, c = 9.664 Å, β = 93.84 °
Li ×4 at 0.5202 0.8446 0.9024; neighbours 4 O at 1.91–1.98 Å
Li ×4 at 0.9765 0.9880 0.9925; neighbours 4 O at 1.79–1.96 Å
V ×4 at 0.2647 0.9221 0.2135; neighbours 6 O at 1.80–2.18 Å, 1 V at 2.86 Å
V ×4 at 0.7606 0.8861 0.2181; neighbours 6 O at 1.69–2.11 Å, 1 V at 2.83 Å
V ×4 at 0.4652 0.6598 0.2084; neighbours 6 O at 1.79–2.14 Å, 2 V at 2.83–2.86 Å
Cu ×4 at 0.4973 0.8336 0.4932; neighbours 6 O at 1.97–2.46 Å
O ×4 at 0.2120 0.9238 0.6095; neighbours 2 V at 1.85–1.95 Å, 1 Li at 1.92 Å, 1 Cu at 2.24 Å
O ×4 at 0.5007 0.9701 0.3345; neighbours 2 V at 1.80–2.11 Å, 1 Li at 1.96 Å, 1 Cu at 2.05 Å
O ×4 at 0.4884 0.8263 0.1015; neighbours 1 Li at 1.95 Å, 3 V at 1.96–1.98 Å
O ×4 at 0.5072 0.4904 0.3112; neighbours 1 Li at 1.79 Å, 3 V at 1.93–1.97 Å
O ×4 at 0.7392 0.9330 0.6036; neighbours 2 V at 1.85–2.11 Å, 1 Li at 1.96 Å, 1 Cu at 1.97 Å
O ×4 at 0.3025 0.7398 0.3366; neighbours 2 V at 1.79–2.18 Å, 1 Li at 1.98 Å, 1 Cu at 2.05 Å
O ×4 at 0.2562 0.2492 0.3212; neighbours 2 V at 1.69–2.14 Å, 1 Li at 1.91 Å, 1 Cu at 2.46 Å
O ×4 at 0.5092 0.3305 0.1076; neighbours 1 Li at 1.93 Å, 2 V at 1.93–1.96 Å, 1 Cu at 1.97 Å
Volume 138.7 Å³ per formula unit, formation energy -718 kcal/mol

### LiCuVO4
Space group C2 (No. 5), 28 atoms in the conventional cell
Cell: a = 10.420 Å, b = 5.874 Å, c = 5.677 Å, β = 121.71 °
Li ×4 at 0.9197 0.5049 0.6928; neighbours 4 O at 1.97–2.04 Å
V ×4 at 0.2462 0.2712 0.9273; neighbours 6 O at 1.64–2.71 Å
Cu ×2 at 0.0000 0.0087 0.0000; neighbours 6 O at 1.94–2.38 Å
Cu ×2 at 0.0000 0.9981 0.5000; neighbours 6 O at 1.94–2.42 Å
O ×4 at 0.0437 0.2264 0.7950; neighbours 1 V at 1.85 Å, 2 Cu at 1.94–2.00 Å, 1 Li at 1.97 Å
O ×4 at 0.7650 0.4593 0.2970; neighbours 2 V at 1.64–2.71 Å, 1 Li at 1.98 Å, 1 Cu at 2.38 Å
O ×4 at 0.7705 0.5015 0.8221; neighbours 2 V at 1.76–2.04 Å, 1 Li at 2.04 Å, 1 Cu at 2.42 Å
O ×4 at 0.0467 0.7831 0.7939; neighbours 1 V at 1.89 Å, 2 Cu at 1.94–1.99 Å, 1 Li at 1.99 Å
Volume 73.9 Å³ per formula unit, formation energy -309 kcal/mol

### LiCuVO4
Space group P4_3 (No. 78), 28 atoms in the conventional cell
Cell: a = 6.140 Å, c = 7.189 Å
Li ×4 at 0.5005 0.7354 0.9909; neighbours 6 O at 2.01–2.21 Å
V ×4 at 0.7122 0.9822 0.2486; neighbours 6 O at 1.67–2.14 Å
Cu ×4 at 0.7544 0.7883 0.6763; neighbours 5 O at 1.86–2.47 Å
O ×4 at 0.5359 0.7752 0.2665; neighbours 1 V at 1.67 Å, 2 Li at 2.01–2.10 Å, 1 Cu at 2.30 Å
O ×4 at 0.5482 0.2202 0.2092; neighbours 1 V at 1.80 Å, 1 Cu at 1.87 Å, 2 Li at 2.07 Å
O ×4 at 0.7671 0.9532 0.9895; neighbours 2 Cu at 1.86–2.47 Å, 2 V at 1.90–2.14 Å, 1 Li at 2.11 Å
O ×4 at 0.7706 0.0282 0.4943; neighbours 2 V at 1.82–2.06 Å, 1 Cu at 1.97 Å, 1 Li at 2.21 Å
Volume 67.8 Å³ per formula unit, formation energy -308 kcal/mol

### Li5Cu6V6O24
Space group P-1 (No. 2), 82 atoms in the conventional cell
Cell: a = 8.047 Å, b = 8.764 Å, c = 12.617 Å, α = 89.92 °, β = 72.95 °, γ = 89.96 °
Li ×2 at 0.3298 0.0038 0.3328; neighbours 6 O at 2.03–2.17 Å
Li ×2 at 0.1607 0.0117 0.1577; neighbours 6 O at 2.02–2.26 Å
Li ×2 at 0.8403 0.5103 0.3378; neighbours 6 O at 2.02–2.21 Å
Li ×1 at 0.5000 0.5000 0.0000; neighbours 6 O at 2.06–2.19 Å
Li ×2 at 0.6720 0.5031 0.1641; neighbours 6 O at 2.05–2.21 Å
Li ×1 at 0.5000 0.0000 0.5000; neighbours 6 O at 2.05–2.17 Å
V ×2 at 0.5763 0.8655 0.0850; neighbours 4 O at 1.64–1.81 Å
V ×2 at 0.2488 0.6388 0.2474; neighbours 4 O at 1.64–1.87 Å
V ×2 at 0.7446 0.1378 0.2551; neighbours 4 O at 1.63–1.87 Å
V ×2 at 0.0836 0.3692 0.0847; neighbours 4 O at 1.67–1.82 Å
V ×2 at 0.5755 0.6353 0.5860; neighbours 4 O at 1.63–1.86 Å
V ×2 at 0.0828 0.1343 0.5849; neighbours 4 O at 1.65–1.81 Å
Cu ×2 at 0.5819 0.7524 0.3329; neighbours 6 O at 1.94–2.39 Å
Cu ×2 at 0.0840 0.2600 0.3355; neighbours 6 O at 1.94–2.46 Å
Cu ×2 at 0.4161 0.2491 0.1667; neighbours 6 O at 1.95–2.46 Å
Cu ×2 at 0.9143 0.7551 0.1639; neighbours 6 O at 1.94–2.44 Å
Cu ×2 at 0.2463 0.7555 0.9978; neighbours 6 O at 1.95–2.43 Å
Cu ×2 at 0.2468 0.7470 0.4982; neighbours 5 O at 1.86–2.43 Å
O ×2 at 0.3283 0.2512 0.3290; neighbours 1 V at 1.80 Å, 2 Cu at 1.94–1.96 Å, 1 Li at 2.17 Å
O ×2 at 0.4185 0.9741 0.1661; neighbours 1 V at 1.67 Å, 2 Li at 2.03–2.13 Å, 1 Cu at 2.41 Å
O ×2 at 0.4089 0.5298 0.1715; neighbours 1 V at 1.66 Å, 2 Li at 2.09–2.10 Å, 1 Cu at 2.46 Å
O ×2 at 0.0974 0.5256 0.3220; neighbours 1 V at 1.64 Å, 1 Li at 2.02 Å, 1 Cu at 2.33 Å
O ×2 at 0.5077 0.2505 0.0056; neighbours 1 V at 1.80 Å, 2 Cu at 1.95–1.97 Å, 1 Li at 2.19 Å
O ×2 at 0.1699 0.2490 0.1736; neighbours 1 V at 1.82 Å, 2 Cu at 1.96 Å, 1 Li at 2.09 Å
O ×2 at 0.8275 0.7498 0.3281; neighbours 1 V at 1.80 Å, 2 Cu at 1.96–1.98 Å, 1 Li at 2.11 Å
O ×2 at 0.1586 0.7542 0.1605; neighbours 1 V at 1.79 Å, 2 Cu at 1.95 Å, 1 Li at 2.26 Å
O ×2 at 0.2726 0.0224 0.9920; neighbours 1 V at 1.64 Å, 1 Li at 2.02 Å, 1 Cu at 2.35 Å
O ×2 at 0.8995 0.0279 0.1814; neighbours 1 V at 1.63 Å, 1 Li at 2.04 Å, 1 Cu at 2.40 Å
O ×2 at 0.9247 0.4769 0.1650; neighbours 1 V at 1.67 Å, 2 Li at 2.05–2.11 Å, 1 Cu at 2.44 Å
O ×2 at 0.5875 0.0256 0.3315; neighbours 1 V at 1.67 Å, 2 Li at 2.05–2.08 Å, 1 Cu at 2.39 Å
O ×2 at 0.2421 0.4789 0.0062; neighbours 1 V at 1.67 Å, 2 Li at 2.06 Å, 1 Cu at 2.43 Å
O ×2 at 0.6693 0.7496 0.1724; neighbours 1 V at 1.81 Å, 2 Cu at 1.94 Å, 1 Li at 2.16 Å
O ×2 at 0.3391 0.7492 0.8360; neighbours 1 V at 1.79 Å, 2 Cu at 1.96 Å, 1 Li at 2.21 Å
O ×2 at 0.0024 0.7410 0.0029; neighbours 1 V at 1.76 Å, 2 Cu at 1.95 Å
O ×2 at 0.4243 0.5205 0.6642; neighbours 1 V at 1.66 Å, 2 Li at 2.09–2.15 Å, 1 Cu at 2.39 Å
O ×2 at 0.5195 0.2468 0.5046; neighbours 1 V at 1.86 Å, 2 Cu at 1.87–1.97 Å, 1 Li at 2.17 Å
O ×2 at 0.1661 0.7418 0.6525; neighbours 2 Cu at 1.86–1.97 Å, 1 V at 1.87 Å, 1 Li at 2.21 Å
O ×2 at 0.2429 0.0297 0.5040; neighbours 1 V at 1.67 Å, 2 Li at 2.07 Å
O ×2 at 0.9306 0.0204 0.6617; neighbours 1 V at 1.65 Å, 2 Li at 2.09–2.20 Å, 1 Cu at 2.46 Å
O ×2 at 0.2722 0.4708 0.4948; neighbours 1 V at 1.63 Å, 1 Li at 2.05 Å, 1 Cu at 2.43 Å
O ×2 at 0.3314 0.7562 0.3444; neighbours 2 Cu at 1.86–1.98 Å, 1 V at 1.87 Å, 1 Li at 2.17 Å
O ×2 at 0.0140 0.7536 0.5025; neighbours 1 V at 1.81 Å, 2 Cu at 1.86–1.97 Å
Volume 425.3 Å³ per formula unit, formation energy -1815 kcal/mol